# Relaxed crystal structures (computed, ±0.05 eV/atom)

### SrCaCuBiO6
Space group F-43m (No. 216), 40 atoms in the conventional cell
Cell: a = 7.950 Å
Sr ×4 at 0.5000 0.5000 0.0000; neighbours 12 O at 2.81 Å
Ca ×4 at 0.5000 0.5000 0.5000; neighbours 12 O at 2.81 Å
Cu ×4 at 0.2500 0.2500 0.7500; neighbours 6 O at 1.93 Å
Bi ×4 at 0.7500 0.2500 0.7500; neighbours 6 O at 2.04 Å
O ×24 at 0.5072 0.7500 0.7500; neighbours 1 Cu at 1.93 Å, 1 Bi at 2.04 Å, 2 Ca at 2.81 Å, 2 Sr at 2.81 Å
Volume 125.6 Å³ per formula unit, formation energy -1.695 eV/atom

### MgW2N2
Space group I-4m2 (No. 119), 10 atoms in the conventional cell
Cell: a = 2.967 Å, c = 14.776 Å
Mg ×2 at 0.5000 0.0000 0.7500; neighbours 4 N at 2.02 Å
W ×4 at 0.0000 0.5000 0.5696; neighbours 2 N at 1.97 Å
N ×4 at 0.0000 0.0000 0.3428; neighbours 2 W at 1.97 Å, 2 Mg at 2.02 Å
Volume 65.0 Å³ per formula unit, formation energy -0.084 eV/atom

### KMgNiIO6
Space group P312 (No. 149), 10 atoms in the conventional cell
Cell: a = 5.174 Å, c = 6.414 Å
K ×1 at 0.3333 0.6667 0.0000; neighbours 6 O at 2.83 Å
Mg ×1 at 0.3333 0.6667 0.5000; neighbours 6 O at 2.07 Å
Ni ×1 at 0.6667 0.3333 0.5000; neighbours 6 O at 2.08 Å
I ×1 at 0.0000 0.0000 0.5000; neighbours 6 O at 1.88 Å
O ×6 at 0.6949 0.6957 0.6599; neighbours 1 I at 1.88 Å, 1 Mg at 2.07 Å, 1 Ni at 2.08 Å, 1 K at 2.83 Å
Volume 148.7 Å³ per formula unit, formation energy -1.447 eV/atom

### H8P2O9
Space group P2_1/c (No. 14), 76 atoms in the conventional cell
Cell: a = 7.402 Å, b = 12.702 Å, c = 7.945 Å, β = 110.75 °
P ×4 at 0.3606 0.3648 0.4199; neighbours 4 O at 1.49–1.55 Å
P ×4 at 0.7540 0.1008 0.5606; neighbours 4 O at 1.50–1.56 Å
H ×4 at 0.8719 0.4097 0.5864; neighbours 1 O at 0.97 Å
H ×4 at 0.3923 0.3020 0.9206; neighbours 1 O at 1.00 Å
H ×4 at 0.5575 0.3718 0.7037; neighbours 1 O at 1.00 Å
H ×4 at 0.1255 0.4004 0.5218; neighbours 1 O at 1.00 Å
H ×4 at 0.0487 0.1130 0.2576; neighbours 1 O at 0.97 Å
H ×4 at 0.9432 0.2621 0.0921; neighbours 1 O at 0.99 Å
H ×4 at 0.6051 0.3916 0.2510; neighbours 1 O at 1.00 Å
H ×4 at 0.2560 0.4487 0.0692; neighbours 1 O at 1.00 Å
O ×4 at 0.7109 0.7506 0.5837; neighbours 1 H at 1.00 Å, 1 P at 1.55 Å
O ×4 at 0.1909 0.4834 0.9499; neighbours 1 H at 1.00 Å, 1 P at 1.56 Å
O ×4 at 0.3930 0.1006 0.7541; neighbours 1 P at 1.49 Å
O ×4 at 0.9861 0.1341 0.1328; neighbours 2 H at 0.97 Å
O ×4 at 0.2026 0.0677 0.9543; neighbours 1 H at 1.00 Å, 1 P at 1.55 Å
O ×4 at 0.5571 0.1241 0.0780; neighbours 1 H at 1.00 Å, 1 P at 1.55 Å
O ×4 at 0.7382 0.1183 0.7479; neighbours 1 H at 1.00 Å, 1 P at 1.55 Å
O ×4 at 0.9364 0.1616 0.5638; neighbours 1 H at 0.99 Å, 1 P at 1.55 Å
O ×4 at 0.5728 0.1300 0.4094; neighbours 1 P at 1.50 Å
Volume 174.6 Å³ per formula unit, formation energy -1.621 eV/atom

### ZnV2S5
Space group Pmmn (No. 59), 16 atoms in the conventional cell, origin choice 2
Cell: a = 3.314 Å, b = 14.389 Å, c = 5.915 Å
V ×4 at 0.7500 0.5919 0.9653; neighbours 6 S at 2.31–2.54 Å
Zn ×2 at 0.2500 0.7500 0.4191; neighbours 4 S at 2.27–2.35 Å
S ×2 at 0.2500 0.2500 0.8436; neighbours 2 Zn at 2.27 Å, 2 V at 2.54 Å
S ×4 at 0.2500 0.5475 0.2309; neighbours 3 V at 2.32–2.37 Å
S ×4 at 0.2500 0.8532 0.7279; neighbours 2 V at 2.31 Å, 1 Zn at 2.35 Å
Volume 141.0 Å³ per formula unit, formation energy -0.818 eV/atom

### Li5Mn5Sb2O12
Space group C2 (No. 5), 48 atoms in the conventional cell
Cell: a = 5.320 Å, b = 9.379 Å, c = 10.215 Å, β = 102.22 °
Li ×4 at 0.7478 0.0925 0.7455; neighbours 6 O at 2.08–2.45 Å
Li ×4 at 0.2616 0.4107 0.2531; neighbours 6 O at 2.05–2.48 Å
Li ×2 at 0.0000 0.0801 0.5000; neighbours 6 O at 2.17–2.27 Å
Mn ×2 at 0.5000 0.4190 0.0000; neighbours 6 O at 2.18–2.21 Å
Mn ×4 at 0.7598 0.2464 0.2557; neighbours 6 O at 2.17–2.22 Å
Mn ×2 at 0.5000 0.0786 0.0000; neighbours 6 O at 2.18–2.21 Å
Mn ×2 at 0.0000 0.4231 0.5000; neighbours 6 O at 2.16–2.23 Å
Sb ×2 at 0.5000 0.2520 0.5000; neighbours 6 O at 1.99 Å
Sb ×2 at 0.0000 0.2489 0.0000; neighbours 6 O at 2.10–2.14 Å
O ×4 at 0.6116 0.4002 0.3843; neighbours 1 Sb at 1.99 Å, 3 Li at 2.05–2.45 Å, 2 Mn at 2.16–2.21 Å
O ×4 at 0.6264 0.2485 0.8801; neighbours 1 Sb at 2.10 Å, 2 Li at 2.20 Å, 3 Mn at 2.20–2.22 Å
O ×4 at 0.6091 0.1011 0.3861; neighbours 1 Sb at 1.99 Å, 3 Li at 2.08–2.48 Å, 2 Mn at 2.17 Å
O ×4 at 0.1129 0.4066 0.8769; neighbours 1 Sb at 2.11 Å, 2 Li at 2.15–2.40 Å, 3 Mn at 2.18–2.22 Å
O ×4 at 0.1485 0.2542 0.3826; neighbours 1 Sb at 2.00 Å, 3 Li at 2.15–2.27 Å, 2 Mn at 2.20–2.23 Å
O ×4 at 0.1137 0.0888 0.8745; neighbours 2 Li at 2.11–2.30 Å, 1 Sb at 2.14 Å, 3 Mn at 2.18–2.21 Å
Volume 249.1 Å³ per formula unit, formation energy -1.994 eV/atom

### K4CO4
Space group Cm (No. 8), 18 atoms in the conventional cell
Cell: a = 6.309 Å, b = 9.512 Å, c = 5.577 Å, β = 106.85 °
K ×2 at 0.1613 0.5000 0.7417; neighbours 4 O at 2.55–2.69 Å
K ×2 at 0.7077 0.5000 0.9677; neighbours 5 O at 2.49–2.94 Å
K ×4 at 0.1351 0.2661 0.3054; neighbours 5 O at 2.50–3.00 Å
C ×2 at 0.5135 0.5000 0.4595; neighbours 4 O at 1.41–1.44 Å
O ×2 at 0.3687 0.5000 0.2079; neighbours 1 C at 1.44 Å, 6 K at 2.55–3.00 Å
O ×2 at 0.7387 0.5000 0.4513; neighbours 1 C at 1.43 Å, 5 K at 2.65–2.94 Å
O ×4 at 0.9735 0.1210 0.5860; neighbours 1 C at 1.41 Å, 4 K at 2.49–2.64 Å
Volume 160.2 Å³ per formula unit, formation energy -1.496 eV/atom

### SmCoGa
Space group C2/m (No. 12), 12 atoms in the conventional cell
Cell: a = 10.132 Å, b = 4.085 Å, c = 6.902 Å, β = 128.63 °
Sm ×4 at 0.9351 0.5000 0.6890; neighbours 6 Co at 2.92–3.74 Å, 6 Ga at 3.09–3.22 Å, 6 Sm at 3.58–4.08 Å
Ga ×4 at 0.8092 0.0000 0.9033; neighbours 3 Co at 2.48–2.56 Å, 6 Sm at 3.09–3.22 Å
Co ×4 at 0.6397 0.5000 0.6842; neighbours 1 Co at 2.34 Å, 3 Ga at 2.48–2.56 Å, 6 Sm at 2.92–3.74 Å
Volume 55.8 Å³ per formula unit, formation energy -0.466 eV/atom